## Ternary oxides from TeO3 and oxides of the alkaline earth metals (calculated, from a machine-learned potential, ±30 kJ/mol)

element  reaction                energy per formula unit of product (kJ/mol)  change in volume (%)
Mg       3 MgO + TeO3 → Mg3TeO6  -178                                         9.2
Ca       3 CaO + TeO3 → Ca3TeO6  -320                                         1.1
Sr       3 SrO + TeO3 → Sr3TeO6  -402                                         -3.0

## Ternary oxides from I2O5 and oxides of the lanthanides (±20 kJ/mol)

element,reaction,reaction energy per formula unit formed (kJ/mol)
La,La2O3 + 3 I2O5 = 2 LaI3O9,-253
Ce,Ce2O3 + 3 I2O5 = 2 CeI3O9,-238
Pr,Pr2O3 + 3 I2O5 = 2 PrI3O9,-230
Nd,Nd2O3 + 3 I2O5 = 2 NdI3O9,-228
Sm,Sm2O3 + 3 I2O5 = 2 SmI3O9,-204
Eu,Eu2O3 + 3 I2O5 = 2 EuI3O9,-203
Gd,Gd2O3 + 3 I2O5 = 2 GdI3O9,-210
Tb,Tb2O3 + 3 I2O5 = 2 TbI3O9,-204
Dy,Dy2O3 + 3 I2O5 = 2 DyI3O9,-205
Ho,Ho2O3 + 3 I2O5 = 2 HoI3O9,-198
Er,Er2O3 + 3 I2O5 = 2 ErI3O9,-196
Tm,Tm2O3 + 3 I2O5 = 2 TmI3O9,-178
Lu,Lu2O3 + 3 I2O5 = 2 LuI3O9,-167